## Crystal structures (calculated, machine-learned potential, ±3 kJ/mol per atom)

### Zr3Se2
Space group R3m (No. 160), 15 atoms in the conventional cell
Cell: a = 3.474 Å, c = 29.579 Å
Zr ×3 at 0.6667 0.3333 0.2080; neighbours 3 Se at 2.74 Å
Zr ×3 at 0.6667 0.3333 0.3332; neighbours 6 Se at 2.72 Å
Zr ×3 at 0.0000 0.0000 0.1261; neighbours 3 Se at 2.76 Å
Se ×3 at 0.3333 0.6667 0.2711; neighbours 6 Zr at 2.72–2.74 Å
Se ×3 at 0.6667 0.3333 0.0618; neighbours 6 Zr at 2.72–2.76 Å
Volume 103.0 Å³ per formula unit, formation energy −601 kJ/mol

### Zr5Se8
Space group Cm (No. 8), 26 atoms in the conventional cell
Cell: a = 25.854 Å, b = 3.708 Å, c = 6.414 Å, β = 103.81 °
Zr ×2 at 0.6859 0.5000 0.9393; neighbours 6 Se at 2.57–2.73 Å
Zr ×2 at 0.5601 0.5000 0.4718; neighbours 6 Se at 2.66–2.73 Å
Zr ×2 at 0.5652 0.0000 0.9727; neighbours 6 Se at 2.70–2.80 Å
Zr ×2 at 0.8164 0.0000 0.9039; neighbours 6 Se at 2.66–2.76 Å
Zr ×2 at 0.8190 0.5000 0.4075; neighbours 6 Se at 2.65–2.73 Å
Se ×2 at 0.7502 0.0000 0.1843; neighbours 5 Zr at 2.73–2.76 Å
Se ×2 at 0.7507 0.5000 0.6638; neighbours 4 Zr at 2.68–2.73 Å
Se ×2 at 0.9972 0.5000 0.5788; neighbours 3 Zr at 2.66–2.71 Å
Se ×2 at 0.9992 0.0000 0.0716; neighbours 3 Zr at 2.67–2.70 Å
Se ×2 at 0.6312 0.0000 0.6837; neighbours 5 Zr at 2.65–2.80 Å
Se ×2 at 0.6312 0.5000 0.2260; neighbours 4 Zr at 2.57–2.77 Å
Se ×2 at 0.8798 0.5000 0.1288; neighbours 3 Zr at 2.65 Å
Se ×2 at 0.8811 0.0000 0.6347; neighbours 3 Zr at 2.65–2.67 Å
Volume 298.5 Å³ per formula unit, formation energy −1865 kJ/mol

### ZrSe
Space group P1 (No. 1), 32 atoms in the conventional cell
Cell: a = 5.171 Å, b = 5.172 Å, c = 25.572 Å, α = 84.52 °, β = 85.44 °, γ = 87.71 °
Zr ×1 at 0.6110 0.3222 0.2324; neighbours 4 Se at 2.67–2.96 Å
Zr ×1 at 0.5576 0.4861 0.4935; neighbours 5 Se at 2.71–2.79 Å
Zr ×1 at 0.4774 0.3936 0.7274; neighbours 6 Se at 2.72–3.15 Å
Zr ×1 at 0.3541 0.7517 0.0352; neighbours 5 Se at 2.68–2.75 Å
Zr ×1 at 0.5099 0.9231 0.1468; neighbours 4 Se at 2.70–2.82 Å
Zr ×1 at 0.1153 0.4753 0.1461; neighbours 5 Se at 2.71–2.79 Å
Zr ×1 at 0.6196 0.0683 0.3509; neighbours 5 Se at 2.61–2.77 Å
Zr ×1 at 0.2062 0.8904 0.2748; neighbours 5 Se at 2.68–2.74 Å
Zr ×1 at 0.0587 0.9872 0.4904; neighbours 6 Se at 2.68–2.99 Å
Zr ×1 at 0.5359 0.9664 0.5706; neighbours 6 Se at 2.71–3.11 Å
Zr ×1 at 0.4429 0.8540 0.8058; neighbours 6 Se at 2.71–3.07 Å
Zr ×1 at 0.9776 0.8938 0.7272; neighbours 6 Se at 2.72–3.12 Å
Zr ×1 at 0.8863 0.7841 0.9597; neighbours 6 Se at 2.68–3.08 Å
Zr ×1 at 0.0357 0.4679 0.5703; neighbours 6 Se at 2.72–3.13 Å
Zr ×1 at 0.3846 0.2837 0.9589; neighbours 6 Se at 2.66–3.06 Å
Zr ×1 at 0.9423 0.3539 0.8065; neighbours 6 Se at 2.71–3.06 Å
Se ×1 at 0.5231 0.4506 0.6035; neighbours 6 Zr at 2.71–3.15 Å
Se ×1 at 0.8426 0.7333 0.0655; neighbours 5 Zr at 2.68–2.82 Å
Se ×1 at 0.3485 0.2387 0.0638; neighbours 5 Zr at 2.66–2.72 Å
Se ×1 at 0.9873 0.9653 0.1801; neighbours 6 Zr at 2.70–2.96 Å
Se ×1 at 0.5765 0.5867 0.3241; neighbours 4 Zr at 2.67–2.82 Å
Se ×1 at 0.1042 0.0616 0.3728; neighbours 4 Zr at 2.61–2.99 Å
Se ×1 at 0.5705 0.0029 0.4601; neighbours 6 Zr at 2.69–2.81 Å
Se ×1 at 0.0229 0.9511 0.6041; neighbours 6 Zr at 2.72–3.12 Å
Se ×1 at 0.4899 0.9090 0.6931; neighbours 6 Zr at 2.72–3.11 Å
Se ×1 at 0.9310 0.8395 0.8383; neighbours 6 Zr at 2.71–3.08 Å
Se ×1 at 0.3980 0.7989 0.9267; neighbours 6 Zr at 2.71–3.07 Å
Se ×1 at 0.1026 0.4100 0.2527; neighbours 5 Zr at 2.67–2.73 Å
Se ×1 at 0.0705 0.5032 0.4604; neighbours 5 Zr at 2.68–2.79 Å
Se ×1 at 0.9897 0.4090 0.6936; neighbours 6 Zr at 2.72–3.13 Å
Se ×1 at 0.4306 0.3394 0.8383; neighbours 6 Zr at 2.71–3.06 Å
Se ×1 at 0.8967 0.2992 0.9269; neighbours 5 Zr at 2.71–3.06 Å
Volume 42.4 Å³ per formula unit, formation energy −249 kJ/mol

### Zr2Se
Space group Pnnm (No. 58), 36 atoms in the conventional cell
Cell: a = 12.571 Å, b = 15.727 Å, c = 3.600 Å
Zr ×4 at 0.3500 0.9760 0.5000; neighbours 4 Se at 2.73–2.76 Å
Zr ×4 at 0.4226 0.7471 0.5000; neighbours 5 Se at 2.74–3.38 Å
Zr ×4 at 0.9167 0.9197 0.5000; neighbours 3 Se at 2.72–2.86 Å
Zr ×4 at 0.0325 0.6102 0.5000; neighbours 3 Se at 2.78–2.93 Å
Zr ×4 at 0.7013 0.7970 0.5000; neighbours 5 Se at 2.71–2.75 Å
Zr ×4 at 0.6233 0.5767 0.5000; neighbours 4 Se at 2.71–2.90 Å
Se ×4 at 0.0793 0.7927 0.5000; neighbours 8 Zr at 2.74–2.93 Å
Se ×4 at 0.2543 0.5795 0.5000; neighbours 9 Zr at 2.72–3.38 Å
Se ×4 at 0.8174 0.6519 0.5000; neighbours 7 Zr at 2.71–2.78 Å
Volume 59.3 Å³ per formula unit, formation energy −318 kJ/mol